Crystal structure (calculated, machine-learned potential, ±1.2 kcal/mol per atom)

### ErFe2H3
Space group R-3m (No. 166), 36 atoms in the conventional cell
Cell: a = 5.572 Å, c = 12.785 Å
Er ×6 at 0.6667 0.3333 0.2000; neighbours 6 H at 2.10–2.16 Å
Fe ×3 at 0.6667 0.3333 0.8333
Fe ×9 at 0.8333 0.6667 0.6667; neighbours 4 H at 1.70 Å
H ×18 at 0.8020 0.6040 0.0653; neighbours 2 Fe at 1.70 Å, 2 Er at 2.10–2.16 Å
Volume 57.3 Å³ per formula unit, formation energy -28 kcal/mol


Crystal structures (±0.03 eV/atom)

ErMnFeO4
Space group R3m (No. 160), 21 atoms in the conventional cell
Cell: a = 3.463 Å, c = 25.598 Å
Er ×3 at 0.6667 0.3333 0.3292; neighbours 7 O at 2.24–2.95 Å
Mn ×3 at 0.6667 0.3333 0.1170; neighbours 5 O at 2.05–2.48 Å
Fe ×3 at 0.0000 0.0000 0.2140; neighbours 5 O at 1.94–2.00 Å
O ×3 at 0.0000 0.0000 0.2897; neighbours 1 Fe at 1.94 Å, 3 Er at 2.24 Å
O ×3 at 0.6667 0.3333 0.0371; neighbours 1 Mn at 2.05 Å, 3 Er at 2.26 Å
O ×3 at 0.0000 0.0000 0.1374; neighbours 1 Fe at 1.96 Å, 3 Mn at 2.07 Å
O ×3 at 0.6667 0.3333 0.2140; neighbours 3 Fe at 2.00 Å, 1 Mn at 2.48 Å, 1 Er at 2.95 Å
Volume 88.6 Å³ per formula unit, formation energy −2.605 eV/atom
Same arrangement of atoms: CoYbGaO4, MgScAlO4, CoLuGaO4

ErMnFeO5
Space group Pbam (No. 55), 32 atoms in the conventional cell
Cell: a = 7.208 Å, b = 8.479 Å, c = 5.672 Å
Er ×4 at 0.8679 0.3310 0.5000; neighbours 8 O at 2.29–2.45 Å
Mn ×4 at 0.5000 0.5000 0.2509; neighbours 6 O at 1.88–1.90 Å
Fe ×4 at 0.6086 0.1470 0.0000; neighbours 5 O at 1.86–1.98 Å
O ×4 at 0.5000 0.0000 0.2346; neighbours 2 Fe at 1.98 Å, 2 Er at 2.29 Å
O ×8 at 0.6077 0.2967 0.2605; neighbours 1 Mn at 1.89 Å, 1 Fe at 1.95 Å, 2 Er at 2.33–2.45 Å
O ×4 at 0.8375 0.0582 0.5000; neighbours 2 Mn at 1.90 Å, 2 Er at 2.32–2.43 Å
O ×4 at 0.8505 0.0704 0.0000; neighbours 1 Fe at 1.86 Å, 2 Mn at 1.88 Å
Volume 86.7 Å³ per formula unit, formation energy −2.550 eV/atom